# Relaxed crystal structures (computed, ±0.03 eV/atom)

MgCo2P2O8
Space group Amm2 (No. 38), 26 atoms in the conventional cell
Cell: a = 6.267 Å, b = 5.398 Å, c = 8.113 Å
Mg ×2 at 0.0000 0.5000 0.1773; neighbours 4 O at 1.96–2.09 Å
Co ×4 at 0.7346 0.5000 0.5063; neighbours 6 O at 1.98–2.24 Å
P ×2 at 0.5000 0.5000 0.1450; neighbours 4 O at 1.53 Å
P ×2 at 0.0000 0.5000 0.8469; neighbours 4 O at 1.50–1.58 Å
O ×4 at 0.5000 0.2659 0.0380; neighbours 1 P at 1.53 Å, 2 Co at 2.07 Å
O ×4 at 0.2973 0.5000 0.2537; neighbours 1 P at 1.55 Å, 1 Mg at 1.96 Å, 1 Co at 2.06 Å
O ×4 at 0.0000 0.7278 0.9696; neighbours 1 P at 1.58 Å, 1 Mg at 2.09 Å, 2 Co at 2.24 Å
O ×4 at 0.8012 0.5000 0.7449; neighbours 1 P at 1.50 Å, 1 Co at 1.98 Å
Volume 137.2 Å³ per formula unit, formation energy -2.301 eV/atom

MgCoP2O7
Space group P-1 (No. 2), 22 atoms in the conventional cell
Cell: a = 5.425 Å, b = 6.341 Å, c = 7.284 Å, α = 82.17 °, β = 86.78 °, γ = 71.95 °
Mg ×2 at 0.3305 0.6569 0.6504; neighbours 6 O at 2.02–2.13 Å
Co ×2 at 0.2562 0.1626 0.1959; neighbours 5 O at 1.99–2.16 Å
P ×2 at 0.1931 0.6853 0.0920; neighbours 4 O at 1.50–1.59 Å
P ×2 at 0.2301 0.1960 0.6139; neighbours 4 O at 1.51–1.58 Å
O ×2 at 0.1072 0.6887 0.8956; neighbours 1 P at 1.52 Å, 1 Co at 2.01 Å, 1 Mg at 2.10 Å
O ×2 at 0.3092 0.8667 0.1111; neighbours 1 P at 1.50 Å, 1 Co at 1.99 Å
O ×2 at 0.3589 0.4526 0.1703; neighbours 1 P at 1.52 Å, 1 Co at 2.06 Å, 1 Mg at 2.07 Å
O ×2 at 0.6065 0.6484 0.4301; neighbours 1 P at 1.51 Å, 2 Mg at 2.02–2.13 Å
O ×2 at 0.0484 0.2159 0.4559; neighbours 1 P at 1.52 Å, 1 Mg at 2.11 Å, 1 Co at 2.16 Å
O ×2 at 0.0722 0.2754 0.7935; neighbours 2 P at 1.58 Å
O ×2 at 0.6118 0.0449 0.3285; neighbours 1 P at 1.52 Å, 1 Mg at 2.04 Å, 1 Co at 2.08 Å
Volume 118.0 Å³ per formula unit, formation energy -2.541 eV/atom

MgCo4P8O28
Space group P1 (No. 1), 41 atoms in the conventional cell
Cell: a = 6.779 Å, b = 7.824 Å, c = 9.179 Å, α = 89.05 °, β = 71.25 °, γ = 88.45 °
Mg ×1 at 0.9156 0.9386 0.5801; neighbours 5 O at 1.98–2.21 Å
Co ×1 at 0.2750 0.2147 0.0151; neighbours 6 O at 1.81–1.91 Å
Co ×1 at 0.2820 0.2748 0.5077; neighbours 6 O at 1.76–1.94 Å
Co ×1 at 0.6859 0.6968 0.4899; neighbours 6 O at 1.87–2.16 Å
Co ×1 at 0.7232 0.7579 0.0012; neighbours 6 O at 1.92–2.15 Å
P ×1 at 0.4661 0.9060 0.8065; neighbours 4 O at 1.50–1.58 Å
P ×1 at 0.5256 0.0891 0.2126; neighbours 4 O at 1.49–1.62 Å
P ×1 at 0.4459 0.5804 0.2952; neighbours 4 O at 1.49–1.58 Å
P ×1 at 0.0730 0.0381 0.7994; neighbours 4 O at 1.50–1.59 Å
P ×1 at 0.9283 0.5253 0.7042; neighbours 4 O at 1.49–1.61 Å
P ×1 at 0.9296 0.9683 0.2076; neighbours 4 O at 1.51–1.60 Å
P ×1 at 0.5206 0.3992 0.7158; neighbours 4 O at 1.52–1.61 Å
P ×1 at 0.0571 0.4441 0.2925; neighbours 4 O at 1.51–1.60 Å
O ×1 at 0.4638 0.4104 0.3813; neighbours 1 P at 1.56 Å, 1 Co at 1.76 Å
O ×1 at 0.0896 0.3767 0.1322; neighbours 1 P at 1.52 Å, 1 Co at 1.85 Å
O ×1 at 0.1426 0.0503 0.1589; neighbours 1 P at 1.52 Å, 1 Co at 1.86 Å
O ×1 at 0.0851 0.3043 0.4031; neighbours 1 P at 1.53 Å, 1 Co at 1.89 Å
O ×1 at 0.8899 0.5835 0.8648; neighbours 1 P at 1.49 Å, 1 Co at 1.94 Å
O ×1 at 0.8718 0.9447 0.8287; neighbours 1 P at 1.51 Å, 1 Co at 2.15 Å, 1 Mg at 2.21 Å
O ×1 at 0.9125 0.6732 0.5957; neighbours 1 P at 1.54 Å, 1 Co at 2.07 Å, 1 Mg at 2.08 Å
O ×1 at 0.7652 0.3821 0.6979; neighbours 2 P at 1.61 Å
O ×1 at 0.8845 0.9011 0.3726; neighbours 1 P at 1.53 Å, 1 Mg at 2.01 Å, 1 Co at 2.16 Å
O ×1 at 0.8460 0.5329 0.3472; neighbours 1 P at 1.51 Å, 1 Co at 1.90 Å
O ×1 at 0.9176 0.8275 0.1005; neighbours 1 P at 1.51 Å, 1 Co at 1.92 Å
O ×1 at 0.5125 0.7591 0.8978; neighbours 1 P at 1.50 Å, 1 Co at 1.95 Å
O ×1 at 0.6096 0.9105 0.6404; neighbours 1 P at 1.52 Å, 1 Mg at 1.98 Å, 1 Co at 2.13 Å
O ×1 at 0.4701 0.0767 0.8851; neighbours 1 P at 1.53 Å, 1 Co at 1.81 Å
O ×1 at 0.7637 0.1166 0.2058; neighbours 2 P at 1.60–1.62 Å
O ×1 at 0.4988 0.5752 0.6501; neighbours 1 P at 1.52 Å, 1 Co at 1.87 Å
O ×1 at 0.3989 0.3957 0.8868; neighbours 1 P at 1.52 Å, 1 Co at 1.86 Å
O ×1 at 0.1101 0.1002 0.6310; neighbours 1 P at 1.56 Å, 1 Co at 1.92 Å, 1 Mg at 2.02 Å
O ×1 at 0.4720 0.7248 0.3947; neighbours 1 P at 1.51 Å, 1 Co at 1.93 Å
O ×1 at 0.5998 0.5738 0.1377; neighbours 1 P at 1.49 Å, 1 Co at 1.92 Å
O ×1 at 0.2166 0.5925 0.2872; neighbours 2 P at 1.58–1.60 Å
O ×1 at 0.2382 0.8895 0.7974; neighbours 2 P at 1.58 Å
O ×1 at 0.5215 0.9189 0.1440; neighbours 1 P at 1.49 Å, 1 Co at 2.00 Å
O ×1 at 0.4020 0.0892 0.3854; neighbours 1 P at 1.54 Å, 1 Co at 1.85 Å
O ×1 at 0.4646 0.2406 0.1260; neighbours 1 P at 1.54 Å, 1 Co at 1.89 Å
O ×1 at 0.0835 0.1781 0.9060; neighbours 1 P at 1.50 Å, 1 Co at 1.91 Å
O ×1 at 0.1411 0.4350 0.6486; neighbours 1 P at 1.52 Å, 1 Co at 1.83 Å
O ×1 at 0.4766 0.2539 0.6225; neighbours 1 P at 1.53 Å, 1 Co at 1.94 Å
Volume 460.8 Å³ per formula unit, formation energy -2.037 eV/atom

MgCoP2O7
Space group P2_1/c (No. 14), 44 atoms in the conventional cell
Cell: a = 6.952 Å, b = 8.304 Å, c = 9.011 Å, β = 113.71 °
Mg ×4 at 0.6965 0.9412 0.3211; neighbours 5 O at 1.95–2.07 Å
Co ×4 at 0.2333 0.0722 0.1082; neighbours 6 O at 2.05–2.17 Å
P ×4 at 0.0594 0.7317 0.7421; neighbours 4 O at 1.49–1.60 Å
P ×4 at 0.5304 0.2243 0.4667; neighbours 4 O at 1.52–1.58 Å
O ×4 at 0.7505 0.1697 0.5983; neighbours 2 P at 1.58–1.60 Å
O ×4 at 0.1161 0.6110 0.1907; neighbours 1 P at 1.49 Å, 1 Mg at 1.95 Å
O ×4 at 0.5494 0.3874 0.3970; neighbours 1 P at 1.52 Å, 1 Mg at 2.07 Å, 1 Co at 2.17 Å
O ×4 at 0.9759 0.0974 0.8812; neighbours 1 P at 1.52 Å, 2 Co at 2.05–2.12 Å
O ×4 at 0.4824 0.0897 0.3432; neighbours 1 P at 1.52 Å, 1 Mg at 2.00 Å, 1 Co at 2.13 Å
O ×4 at 0.3767 0.2689 0.0482; neighbours 1 P at 1.52 Å, 1 Mg at 2.04 Å, 1 Co at 2.09 Å
O ×4 at 0.8780 0.7610 0.2957; neighbours 1 P at 1.52 Å, 1 Mg at 2.03 Å, 1 Co at 2.08 Å
Volume 119.1 Å³ per formula unit, formation energy -2.540 eV/atom

MgCoP2O7
Space group P1 (No. 1), 11 atoms in the conventional cell
Cell: a = 5.061 Å, b = 5.554 Å, c = 5.578 Å, α = 73.99 °, β = 82.65 °, γ = 68.11 °
Mg ×1 at 0.8450 0.4355 0.5277; neighbours 5 O at 1.93–2.11 Å
Co ×1 at 0.6696 0.0491 0.3654; neighbours 5 O at 1.95–2.20 Å
P ×1 at 0.1555 0.2347 0.0236; neighbours 4 O at 1.50–1.63 Å
P ×1 at 0.2957 0.5965 0.6201; neighbours 4 O at 1.50–1.59 Å
O ×1 at 0.1944 0.5233 0.9048; neighbours 2 P at 1.59–1.63 Å
O ×1 at 0.4459 0.0430 0.1086; neighbours 1 P at 1.50 Å, 1 Co at 1.95 Å
O ×1 at 0.0249 0.7167 0.4700; neighbours 1 P at 1.53 Å, 1 Mg at 2.02 Å, 1 Co at 2.04 Å
O ×1 at 0.0291 0.1809 0.8243; neighbours 1 P at 1.50 Å, 1 Mg at 1.93 Å
O ×1 at 0.4836 0.7569 0.5972; neighbours 1 P at 1.50 Å, 1 Mg at 2.11 Å, 1 Co at 2.20 Å
O ×1 at 0.4863 0.3356 0.5512; neighbours 1 P at 1.53 Å, 1 Co at 2.01 Å, 1 Mg at 2.07 Å
O ×1 at 0.9394 0.2790 0.2416; neighbours 1 P at 1.54 Å, 1 Mg at 1.95 Å, 1 Co at 2.13 Å
Volume 139.8 Å³ per formula unit, formation energy -2.413 eV/atom

MgCo3P3O13
Space group P-1 (No. 2), 40 atoms in the conventional cell
Cell: a = 6.222 Å, b = 7.414 Å, c = 9.797 Å, α = 100.04 °, β = 93.05 °, γ = 90.07 °
Mg ×2 at 0.2787 0.6317 0.1742; neighbours 6 O at 2.01–2.40 Å
Co ×2 at 0.7657 0.3493 0.2088; neighbours 6 O at 1.82–2.22 Å
Co ×2 at 0.7166 0.7997 0.4294; neighbours 5 O at 1.79–2.07 Å
Co ×1 at 0.5000 0.0000 0.0000; neighbours 6 O at 1.98–2.10 Å
Co ×1 at 0.0000 0.0000 0.0000; neighbours 6 O at 1.96–2.03 Å
P ×2 at 0.7619 0.2148 0.5005; neighbours 4 O at 1.50–1.56 Å
P ×2 at 0.7319 0.7262 0.7586; neighbours 4 O at 1.50–1.56 Å
P ×2 at 0.2406 0.3187 0.8863; neighbours 4 O at 1.52–1.55 Å
O ×2 at 0.2449 0.3660 0.7397; neighbours 1 P at 1.54 Å, 2 Co at 1.91–2.08 Å
O ×2 at 0.3956 0.7297 0.3823; neighbours 1 P at 1.55 Å, 1 Co at 2.07 Å, 1 Mg at 2.13 Å
O ×2 at 0.7125 0.7698 0.6150; neighbours 1 P at 1.50 Å, 1 Co at 1.87 Å
O ×2 at 0.4500 0.2115 0.9050; neighbours 1 P at 1.55 Å, 1 Co at 1.98 Å, 1 Mg at 2.29 Å
O ×2 at 0.2301 0.6453 0.5946; neighbours 1 P at 1.51 Å, 1 Co at 1.92 Å
O ×2 at 0.2397 0.8758 0.9018; neighbours 3 Co at 1.82–1.98 Å
O ×2 at 0.9671 0.7878 0.1015; neighbours 1 P at 1.53 Å, 1 Co at 2.02 Å, 1 Mg at 2.40 Å
O ×2 at 0.6737 0.0327 0.4094; neighbours 1 P at 1.56 Å, 1 Co at 1.79 Å
O ×2 at 0.9213 0.6010 0.7822; neighbours 1 P at 1.53 Å, 1 Co at 1.98 Å, 1 Mg at 2.24 Å
O ×2 at 0.4547 0.3873 0.2048; neighbours 1 P at 1.53 Å, 1 Co at 1.95 Å, 1 Mg at 2.18 Å
O ×2 at 0.2455 0.5102 0.9737; neighbours 1 P at 1.52 Å, 1 Mg at 2.01 Å, 1 Co at 2.22 Å
O ×2 at 0.0249 0.8159 0.4283; neighbours 1 P at 1.50 Å, 1 Co at 1.92 Å
O ×2 at 0.2539 0.0923 0.1332; neighbours 1 P at 1.56 Å, 2 Co at 2.03–2.10 Å
Volume 222.2 Å³ per formula unit, formation energy -2.059 eV/atom

MgCo4P8O28
Space group P1 (No. 1), 41 atoms in the conventional cell
Cell: a = 6.962 Å, b = 7.952 Å, c = 9.461 Å, α = 92.63 °, β = 107.80 °, γ = 90.98 °
Mg ×1 at 0.6741 0.7999 0.1062; neighbours 5 O at 1.97–2.38 Å
Co ×1 at 0.2475 0.7816 0.9793; neighbours 6 O at 1.81–2.15 Å
Co ×1 at 0.2829 0.7322 0.4997; neighbours 6 O at 1.89–2.03 Å
Co ×1 at 0.7297 0.2626 0.5173; neighbours 6 O at 1.90–2.39 Å
Co ×1 at 0.7267 0.2678 0.9788; neighbours 4 O at 1.82–1.87 Å
P ×1 at 0.4394 0.1036 0.2192; neighbours 4 O at 1.49–1.59 Å
P ×1 at 0.5378 0.9311 0.7976; neighbours 4 O at 1.49–1.60 Å
P ×1 at 0.4698 0.4285 0.6962; neighbours 4 O at 1.50–1.60 Å
P ×1 at 0.0693 0.9490 0.2214; neighbours 4 O at 1.51–1.60 Å
P ×1 at 0.9300 0.4639 0.3031; neighbours 4 O at 1.49–1.64 Å
P ×1 at 0.9342 0.0423 0.7933; neighbours 4 O at 1.50–1.60 Å
P ×1 at 0.5322 0.5935 0.2853; neighbours 4 O at 1.49–1.65 Å
P ×1 at 0.0790 0.5317 0.7018; neighbours 4 O at 1.49–1.60 Å
O ×1 at 0.4787 0.5938 0.6275; neighbours 1 P at 1.50 Å, 1 Co at 1.92 Å
O ×1 at 0.1351 0.5951 0.8657; neighbours 1 P at 1.54 Å, 1 Co at 1.81 Å
O ×1 at 0.1306 0.9532 0.8459; neighbours 1 P at 1.51 Å, 1 Co at 1.92 Å
O ×1 at 0.0960 0.6743 0.6055; neighbours 1 P at 1.51 Å, 1 Co at 1.93 Å
O ×1 at 0.8712 0.4010 0.1395; neighbours 1 P at 1.53 Å, 1 Co at 1.82 Å
O ×1 at 0.8534 0.0019 0.1659; neighbours 1 P at 1.51 Å, 1 Mg at 1.97 Å
O ×1 at 0.8939 0.3272 0.3981; neighbours 1 P at 1.51 Å, 1 Co at 1.91 Å
O ×1 at 0.7752 0.6160 0.3049; neighbours 2 P at 1.64 Å, 1 Mg at 2.38 Å
O ×1 at 0.8863 0.0944 0.6357; neighbours 1 P at 1.50 Å, 1 Co at 1.92 Å
O ×1 at 0.8757 0.4456 0.6593; neighbours 1 P at 1.49 Å, 1 Co at 1.97 Å
O ×1 at 0.9282 0.1884 0.9028; neighbours 1 P at 1.53 Å, 1 Co at 1.87 Å
O ×1 at 0.4790 0.2598 0.1381; neighbours 1 P at 1.55 Å
O ×1 at 0.5763 0.0926 0.3741; neighbours 1 P at 1.49 Å, 1 Co at 1.92 Å
O ×1 at 0.4500 0.9496 0.1220; neighbours 1 P at 1.51 Å, 1 Mg at 2.02 Å, 1 Co at 2.05 Å
O ×1 at 0.7660 0.9054 0.8006; neighbours 2 P at 1.60 Å
O ×1 at 0.4997 0.4153 0.3304; neighbours 1 P at 1.53 Å, 1 Co at 2.39 Å
O ×1 at 0.4547 0.6263 0.1212; neighbours 1 P at 1.52 Å, 1 Mg at 2.08 Å, 1 Co at 2.11 Å
O ×1 at 0.1279 0.8955 0.3792; neighbours 1 P at 1.51 Å, 1 Co at 1.89 Å
O ×1 at 0.5220 0.2808 0.6085; neighbours 1 P at 1.52 Å, 1 Co at 1.90 Å
O ×1 at 0.5974 0.4386 0.8594; neighbours 1 P at 1.53 Å, 1 Co at 1.87 Å
O ×1 at 0.2410 0.3943 0.6930; neighbours 2 P at 1.60 Å
O ×1 at 0.2095 0.1079 0.2161; neighbours 2 P at 1.59 Å
O ×1 at 0.5389 0.1031 0.8786; neighbours 1 P at 1.54 Å, 1 Co at 1.84 Å
O ×1 at 0.4028 0.9217 0.6410; neighbours 1 P at 1.49 Å, 1 Co at 1.96 Å
O ×1 at 0.5022 0.7938 0.8956; neighbours 1 P at 1.53 Å, 1 Mg at 1.98 Å, 1 Co at 2.15 Å
O ×1 at 0.0932 0.8072 0.1134; neighbours 1 P at 1.53 Å, 1 Co at 1.90 Å
O ×1 at 0.1358 0.5452 0.3510; neighbours 1 P at 1.49 Å, 1 Co at 2.03 Å
O ×1 at 0.4840 0.7263 0.3850; neighbours 1 P at 1.49 Å, 1 Co at 2.02 Å
Volume 497.9 Å³ per formula unit, formation energy -1.995 eV/atom

MgCo5P8O28
Space group P1 (No. 1), 42 atoms in the conventional cell
Cell: a = 7.330 Å, b = 7.720 Å, c = 10.021 Å, α = 84.99 °, β = 71.76 °, γ = 86.99 °
Mg ×1 at 0.1422 0.6128 0.5806; neighbours 6 O at 1.97–2.42 Å
Co ×1 at 0.0950 0.2418 0.6086; neighbours 4 O at 1.86–2.00 Å
Co ×1 at 0.1514 0.2510 0.0520; neighbours 5 O at 1.82–2.07 Å
Co ×1 at 0.4895 0.5088 0.9951; neighbours 6 O at 1.87–2.11 Å
Co ×1 at 0.8309 0.7692 0.9411; neighbours 5 O at 1.80–2.10 Å
Co ×1 at 0.9026 0.7280 0.3681; neighbours 4 O at 1.76–2.00 Å
P ×1 at 0.7570 0.1564 0.0156; neighbours 4 O at 1.51–1.57 Å
P ×1 at 0.7990 0.1283 0.2980; neighbours 4 O at 1.45–1.62 Å
P ×1 at 0.4072 0.3593 0.7363; neighbours 4 O at 1.45–1.63 Å
P ×1 at 0.2558 0.4246 0.3124; neighbours 4 O at 1.49–1.58 Å
P ×1 at 0.7479 0.5736 0.6831; neighbours 4 O at 1.51–1.55 Å
P ×1 at 0.6027 0.6283 0.2500; neighbours 4 O at 1.45–1.61 Å
P ×1 at 0.1959 0.8654 0.7172; neighbours 4 O at 1.49–1.59 Å
P ×1 at 0.2328 0.8552 0.9906; neighbours 4 O at 1.50–1.59 Å
O ×1 at 0.2624 0.0343 0.0340; neighbours 1 P at 1.53 Å, 1 Co at 1.82 Å
O ×1 at 0.9102 0.9499 0.3099; neighbours 1 P at 1.58 Å, 1 Co at 1.76 Å
O ×1 at 0.4891 0.1840 0.7344; neighbours 1 P at 1.45 Å
O ×1 at 0.6981 0.1066 0.1783; neighbours 2 P at 1.57–1.62 Å
O ×1 at 0.6149 0.2914 0.9861; neighbours 1 P at 1.51 Å, 1 Co at 1.87 Å
O ×1 at 0.6597 0.1735 0.4296; neighbours 1 P at 1.45 Å
O ×1 at 0.2647 0.4066 0.6544; neighbours 1 P at 1.53 Å, 1 Mg at 1.99 Å, 1 Co at 2.00 Å
O ×1 at 0.1920 0.2640 0.4054; neighbours 1 P at 1.49 Å, 1 Co at 1.93 Å
O ×1 at 0.3168 0.4188 0.8924; neighbours 1 P at 1.59 Å, 2 Co at 2.04–2.07 Å
O ×1 at 0.9044 0.4343 0.6631; neighbours 1 P at 1.51 Å, 1 Co at 1.98 Å, 1 Mg at 2.18 Å
O ×1 at 0.9595 0.2238 0.9607; neighbours 1 P at 1.52 Å, 1 Co at 1.93 Å
O ×1 at 0.2737 0.4051 0.1580; neighbours 1 P at 1.53 Å, 2 Co at 2.02–2.07 Å
O ×1 at 0.9577 0.2574 0.2246; neighbours 1 P at 1.53 Å, 1 Co at 1.87 Å
O ×1 at 0.5633 0.5087 0.6615; neighbours 2 P at 1.55–1.63 Å
O ×1 at 0.4667 0.4643 0.3101; neighbours 2 P at 1.58–1.61 Å
O ×1 at 0.0406 0.7229 0.7794; neighbours 1 P at 1.57 Å, 1 Co at 1.90 Å, 1 Mg at 2.13 Å
O ×1 at 0.6846 0.6350 0.8338; neighbours 1 P at 1.54 Å, 2 Co at 2.01–2.10 Å
O ×1 at 0.0227 0.8072 0.0367; neighbours 1 P at 1.52 Å, 1 Co at 1.98 Å
O ×1 at 0.1347 0.5858 0.3761; neighbours 1 P at 1.55 Å, 1 Co at 2.00 Å, 1 Mg at 2.10 Å
O ×1 at 0.6834 0.5996 0.0886; neighbours 1 P at 1.57 Å, 2 Co at 1.97–2.11 Å
O ×1 at 0.8303 0.7225 0.5738; neighbours 1 P at 1.52 Å, 1 Co at 1.96 Å, 1 Mg at 2.42 Å
O ×1 at 0.7687 0.5772 0.3124; neighbours 1 P at 1.55 Å, 1 Co at 1.79 Å
O ×1 at 0.3120 0.8037 0.5789; neighbours 1 P at 1.49 Å, 1 Mg at 1.97 Å
O ×1 at 0.3564 0.7226 0.0438; neighbours 1 P at 1.50 Å, 1 Co at 1.89 Å
O ×1 at 0.3170 0.8573 0.8240; neighbours 2 P at 1.59 Å
O ×1 at 0.5069 0.7954 0.2849; neighbours 1 P at 1.45 Å
O ×1 at 0.0929 0.0374 0.7216; neighbours 1 P at 1.49 Å, 1 Co at 1.86 Å
O ×1 at 0.7321 0.9881 0.9508; neighbours 1 P at 1.55 Å, 1 Co at 1.80 Å
Volume 536.3 Å³ per formula unit, formation energy -2.043 eV/atom